## Crystal structures (computed, ±1.2 kcal/mol per atom)

### Na6Co3H3B9P6O38
Space group P6_3 (No. 173), 130 atoms in the conventional cell
Cell: a = 11.639 Å, c = 12.034 Å
Na ×6; neighbours 6 O at 2.31–2.51 Å
Na ×2; neighbours 9 O at 2.32–2.95 Å
Na ×2; neighbours 7 O at 2.31–2.69 Å
Na ×2; neighbours 7 O at 2.69–2.86 Å
Co ×6; neighbours 6 O at 2.01–2.30 Å
B ×6; neighbours 4 O at 1.42–1.51 Å
B ×6; neighbours 3 O at 1.37 Å
B ×6; neighbours 4 O at 1.42–1.49 Å
P ×6; neighbours 4 O at 1.51–1.57 Å
P ×6; neighbours 4 O at 1.52–1.56 Å
H ×6; neighbours 1 O at 0.98 Å
O ×6; neighbours 1 B at 1.48 Å, 1 P at 1.56 Å, 1 Na at 2.84 Å
O ×6; neighbours 2 B at 1.37–1.51 Å, 1 Co at 2.30 Å, 1 Na at 2.95 Å
O ×6; neighbours 1 P at 1.52 Å, 1 Co at 2.02 Å, 2 Na at 2.40–2.69 Å
O ×6; neighbours 1 B at 1.47 Å, 1 P at 1.55 Å, 1 Na at 2.49 Å
O ×6; neighbours 1 B at 1.48 Å, 1 P at 1.54 Å, 1 Na at 2.51 Å
O ×6; neighbours 1 P at 1.51 Å, 1 Co at 2.01 Å, 1 Na at 2.41 Å
O ×6; neighbours 2 B at 1.37–1.49 Å, 1 Co at 2.25 Å
O ×6; neighbours 2 B at 1.42 Å, 1 Na at 2.31 Å
O ×6; neighbours 1 P at 1.52 Å, 1 Co at 2.09 Å, 1 Na at 2.31 Å
O ×6; neighbours 1 B at 1.46 Å, 1 P at 1.57 Å, 1 Na at 2.86 Å
O ×6; neighbours 1 P at 1.51 Å, 1 Co at 2.01 Å, 1 Na at 2.32 Å
O ×6; neighbours 1 H at 0.98 Å, 1 B at 1.37 Å, 2 Na at 2.51–2.75 Å
O ×2; neighbours 1 Na at 2.53 Å
O ×2; neighbours 1 Na at 2.69 Å
Volume 705.8 Å³ per formula unit, formation energy −3425 kcal/mol

### CoH26B10O8
Space group C2/c (No. 15), 180 atoms in the conventional cell
Cell: a = 12.640 Å, b = 6.341 Å, c = 18.676 Å, β = 104.17 °
Co ×4; neighbours 6 O at 2.03–2.15 Å
B ×8; neighbours 1 H at 1.19 Å, 4 B at 1.69 Å
B ×8; neighbours 1 H at 1.19 Å, 5 B at 1.69–1.84 Å
B ×8; neighbours 1 H at 1.20 Å, 5 B at 1.70–1.84 Å
B ×8; neighbours 1 H at 1.19 Å, 5 B at 1.69–1.83 Å
B ×8; neighbours 1 H at 1.20 Å, 5 B at 1.69–1.83 Å
H ×8; neighbours 1 O at 0.97 Å
H ×8; neighbours 1 O at 0.98 Å
H ×8; neighbours 1 O at 0.97 Å
H ×8; neighbours 1 O at 0.98 Å
H ×8; neighbours 1 O at 0.97 Å
H ×8; neighbours 1 O at 0.97 Å
H ×8; neighbours 1 O at 0.97 Å
H ×8; neighbours 1 O at 0.97 Å
H ×8; neighbours 1 B at 1.19 Å
H ×8; neighbours 1 B at 1.19 Å
H ×8; neighbours 1 B at 1.20 Å
H ×8; neighbours 1 B at 1.19 Å
H ×8; neighbours 1 B at 1.20 Å
O ×8; neighbours 2 H at 0.97–0.98 Å, 1 Co at 2.03 Å
O ×8; neighbours 2 H at 0.97 Å, 1 Co at 2.09 Å
O ×8; neighbours 2 H at 0.97 Å, 1 Co at 2.15 Å
O ×8; neighbours 2 H at 0.97 Å
Volume 362.8 Å³ per formula unit, formation energy −647 kcal/mol

### Co3HB11O20
Space group Pmn2_1 (No. 31), 140 atoms in the conventional cell
Cell: a = 7.661 Å, b = 8.126 Å, c = 17.373 Å
Co ×2; neighbours 6 O at 2.05–2.17 Å
Co ×2; neighbours 5 O at 2.00–2.38 Å
Co ×2; neighbours 6 O at 2.09–2.49 Å
Co ×2; neighbours 6 O at 1.98–2.17 Å
Co ×2; neighbours 6 O at 2.06–2.10 Å
Co ×2; neighbours 5 O at 1.94–2.46 Å
B ×4; neighbours 4 O at 1.44–1.52 Å
B ×4; neighbours 4 O at 1.46–1.51 Å
B ×4; neighbours 4 O at 1.44–1.56 Å
B ×4; neighbours 4 O at 1.43–1.55 Å
B ×4; neighbours 4 O at 1.43–1.49 Å
B ×4; neighbours 4 O at 1.43–1.50 Å
B ×4; neighbours 4 O at 1.44–1.53 Å
B ×4; neighbours 4 O at 1.42–1.61 Å
B ×4; neighbours 4 O at 1.44–1.53 Å
B ×4; neighbours 4 O at 1.40–1.52 Å
B ×4; neighbours 4 O at 1.41–1.64 Å
H ×4; neighbours 1 O at 0.98 Å
O ×4; neighbours 2 B at 1.44 Å, 1 Co at 2.05 Å
O ×4; neighbours 2 B at 1.41–1.51 Å, 1 Co at 2.02 Å
O ×4; neighbours 2 B at 1.44 Å, 1 Co at 2.10 Å
O ×2; neighbours 2 B at 1.43 Å, 1 Co at 2.22 Å
O ×2; neighbours 2 B at 1.45 Å, 1 Co at 2.02 Å
O ×2; neighbours 2 B at 1.49 Å, 2 Co at 2.16–2.38 Å
O ×2; neighbours 2 B at 1.44 Å, 1 Co at 2.00 Å
O ×4; neighbours 2 B at 1.42–1.44 Å, 1 Co at 2.17 Å
O ×2; neighbours 2 B at 1.44 Å, 1 Co at 1.94 Å
O ×4; neighbours 2 B at 1.44–1.46 Å, 1 Co at 2.06 Å
O ×2; neighbours 2 B at 1.44 Å, 1 Co at 2.06 Å
O ×4; neighbours 2 B at 1.43–1.44 Å, 1 Co at 2.09 Å
O ×2; neighbours 2 B at 1.46 Å, 1 Co at 2.13 Å
O ×4; neighbours 2 B at 1.45–1.47 Å, 1 Co at 2.09 Å
O ×4; neighbours 2 B at 1.47 Å, 1 Co at 2.02 Å
O ×4; neighbours 3 B at 1.51–1.64 Å, 1 Co at 2.17 Å
O ×2; neighbours 2 B at 1.45 Å, 1 Co at 1.98 Å
O ×4; neighbours 2 B at 1.43–1.45 Å, 1 Co at 2.00 Å
O ×4; neighbours 3 B at 1.46–1.52 Å
O ×4; neighbours 3 B at 1.49–1.55 Å
O ×4; neighbours 3 B at 1.48–1.53 Å
O ×4; neighbours 3 B at 1.50–1.56 Å
O ×2; neighbours 2 B at 1.43 Å, 1 Co at 2.46 Å
O ×2; neighbours 2 B at 1.46 Å, 2 Co at 2.16–2.49 Å
O ×2; neighbours 2 H at 0.98 Å, 2 Co at 2.10–2.15 Å
O ×2; neighbours 2 B at 1.40 Å
Volume 270.4 Å³ per formula unit, formation energy −1962 kcal/mol

### CoH2BPO6
Space group P3_1 (No. 144), 66 atoms in the conventional cell
Cell: a = 7.500 Å, c = 12.790 Å
Co ×3; neighbours 6 O at 1.96–2.20 Å
Co ×3; neighbours 6 O at 2.06–2.18 Å
B ×3; neighbours 3 O at 1.29–1.47 Å
B ×3; neighbours 4 O at 1.45–1.50 Å
P ×3; neighbours 4 O at 1.52–1.55 Å
P ×3; neighbours 4 O at 1.50–1.57 Å
H ×3; neighbours 1 O at 0.97 Å
H ×3; neighbours 1 O at 0.99 Å
H ×3; neighbours 1 O at 0.97 Å
H ×3; neighbours 1 O at 0.97 Å
O ×3; neighbours 1 H at 0.97 Å, 1 B at 1.45 Å, 1 Co at 2.06 Å
O ×3; neighbours 1 H at 0.97 Å, 1 B at 1.47 Å, 1 Co at 2.18 Å
O ×3; neighbours 1 B at 1.29 Å, 1 Co at 1.96 Å
O ×3; neighbours 1 H at 0.97 Å, 1 B at 1.46 Å, 1 Co at 2.11 Å
O ×3; neighbours 1 P at 1.52 Å, 2 Co at 2.07–2.20 Å
O ×3; neighbours 1 P at 1.50 Å, 2 Co at 2.07–2.15 Å
O ×3; neighbours 1 B at 1.42 Å, 1 P at 1.55 Å
O ×3; neighbours 1 B at 1.50 Å, 1 P at 1.57 Å
O ×3; neighbours 1 B at 1.48 Å, 1 P at 1.55 Å
O ×3; neighbours 1 H at 0.99 Å, 1 P at 1.56 Å
O ×3; neighbours 1 P at 1.52 Å, 2 Co at 2.16 Å
O ×3; neighbours 1 P at 1.50 Å, 2 Co at 2.09–2.11 Å
Volume 103.8 Å³ per formula unit, formation energy −496 kcal/mol

### Co2H6BP3O14
Space group P2_12_12_1 (No. 19), 104 atoms in the conventional cell
Cell: a = 7.057 Å, b = 8.623 Å, c = 16.299 Å
Co ×4; neighbours 6 O at 2.06–2.17 Å
Co ×4; neighbours 6 O at 2.06–2.14 Å
B ×4; neighbours 4 O at 1.44–1.47 Å
P ×4; neighbours 4 O at 1.51–1.57 Å
P ×4; neighbours 4 O at 1.50–1.56 Å
P ×4; neighbours 4 O at 1.52–1.57 Å
H ×4; neighbours 1 O at 0.97 Å
H ×4; neighbours 1 O at 0.97 Å
H ×4; neighbours 1 O at 0.99 Å
H ×4; neighbours 1 O at 0.98 Å
H ×4; neighbours 1 O at 0.97 Å
H ×4; neighbours 1 O at 1.02 Å
O ×4; neighbours 2 H at 0.97 Å, 1 Co at 2.07 Å
O ×4; neighbours 1 P at 1.52 Å, 2 Co at 2.10 Å
O ×4; neighbours 1 B at 1.47 Å, 1 P at 1.54 Å
O ×4; neighbours 1 H at 0.99 Å, 1 P at 1.56 Å
O ×4; neighbours 1 B at 1.47 Å, 1 P at 1.57 Å
O ×4; neighbours 1 P at 1.51 Å, 2 Co at 2.09–2.15 Å
O ×4; neighbours 1 B at 1.47 Å, 1 P at 1.52 Å
O ×4; neighbours 1 H at 0.97 Å, 1 B at 1.44 Å, 1 Co at 2.08 Å
O ×4; neighbours 1 P at 1.52 Å, 1 Co at 2.07 Å
O ×4; neighbours 1 P at 1.50 Å, 2 Co at 2.14–2.17 Å
O ×4; neighbours 1 P at 1.52 Å, 1 Co at 2.07 Å
O ×4; neighbours 1 P at 1.53 Å, 2 Co at 2.06 Å
O ×4; neighbours 1 H at 1.02 Å, 1 P at 1.55 Å
O ×4; neighbours 1 H at 0.98 Å, 1 P at 1.57 Å
Volume 248.0 Å³ per formula unit, formation energy −1149 kcal/mol

### CoPbHBP2O9
Space group P-1 (No. 2), 30 atoms in the conventional cell
Cell: a = 5.179 Å, b = 7.833 Å, c = 8.353 Å, α = 89.82 °, β = 79.34 °, γ = 87.59 °
Co ×2; neighbours 6 O at 2.03–2.17 Å
B ×2; neighbours 4 O at 1.45–1.49 Å
P ×2; neighbours 4 O at 1.52–1.56 Å
P ×2; neighbours 4 O at 1.52–1.55 Å
H ×2; neighbours 1 O at 0.96 Å
Pb ×2; neighbours 9 O at 2.46–3.05 Å
O ×2; neighbours 1 P at 1.53 Å, 1 Co at 2.08 Å, 1 Pb at 2.57 Å
O ×2; neighbours 1 P at 1.52 Å, 1 Co at 2.09 Å, 2 Pb at 2.58–2.91 Å
O ×2; neighbours 1 H at 0.96 Å, 1 B at 1.45 Å, 1 Co at 2.03 Å
O ×2; neighbours 1 B at 1.49 Å, 1 P at 1.55 Å, 1 Pb at 3.05 Å
O ×2; neighbours 1 P at 1.54 Å, 1 Co at 2.10 Å, 2 Pb at 2.59–2.81 Å
O ×2; neighbours 1 B at 1.46 Å, 1 P at 1.55 Å
O ×2; neighbours 1 P at 1.52 Å, 1 Co at 2.10 Å, 1 Pb at 2.46 Å
O ×2; neighbours 1 B at 1.46 Å, 1 P at 1.56 Å
O ×2; neighbours 1 P at 1.52 Å, 1 Co at 2.17 Å, 2 Pb at 2.72–2.78 Å
Volume 166.3 Å³ per formula unit, formation energy −751 kcal/mol

### Rb2CoH20B12O30
Space group P-1 (No. 2), 65 atoms in the conventional cell
Cell: a = 7.488 Å, b = 7.815 Å, c = 10.836 Å, α = 107.98 °, β = 95.27 °, γ = 90.47 °
Rb ×2; neighbours 9 O at 2.82–3.59 Å
Co ×1; neighbours 6 O at 2.08–2.12 Å
B ×2; neighbours 3 O at 1.35–1.38 Å
B ×2; neighbours 4 O at 1.43–1.50 Å
B ×2; neighbours 3 O at 1.36 Å
B ×2; neighbours 4 O at 1.45–1.50 Å
B ×2; neighbours 4 O at 1.44–1.52 Å
B ×2; neighbours 3 O at 1.35–1.37 Å
H ×2; neighbours 1 O at 0.97 Å
H ×2; neighbours 1 O at 0.97 Å
H ×2; neighbours 1 O at 0.98 Å
H ×2; neighbours 1 O at 0.97 Å
H ×2; neighbours 1 O at 0.98 Å
H ×2; neighbours 1 O at 0.97 Å
H ×2; neighbours 1 O at 0.98 Å
H ×2; neighbours 1 O at 0.99 Å
H ×2; neighbours 1 O at 0.98 Å
H ×2; neighbours 1 O at 0.97 Å
O ×2; neighbours 2 B at 1.35–1.45 Å
O ×2; neighbours 1 H at 0.97 Å, 1 B at 1.38 Å
O ×2; neighbours 2 B at 1.36–1.43 Å, 1 Rb at 2.89 Å
O ×2; neighbours 1 H at 0.97 Å, 1 B at 1.37 Å, 2 Rb at 2.98–3.05 Å
O ×2; neighbours 2 B at 1.36–1.47 Å
O ×2; neighbours 3 B at 1.50–1.52 Å
O ×2; neighbours 1 H at 0.98 Å, 1 B at 1.48 Å, 1 Co at 2.08 Å
O ×2; neighbours 2 H at 0.97 Å, 1 Rb at 3.10 Å
O ×2; neighbours 2 B at 1.36–1.45 Å
O ×2; neighbours 2 B at 1.35–1.44 Å, 1 Rb at 2.82 Å
O ×2; neighbours 2 H at 0.98–0.99 Å, 1 Co at 2.11 Å, 1 Rb at 3.08 Å
O ×2; neighbours 1 H at 0.98 Å, 1 B at 1.37 Å, 2 Rb at 2.96–3.05 Å
O ×2; neighbours 1 H at 0.97 Å, 1 B at 1.46 Å, 1 Co at 2.12 Å
O ×2; neighbours 2 B at 1.37–1.45 Å
O ×2; neighbours 1 H at 0.98 Å, 1 B at 1.46 Å, 1 Rb at 3.59 Å
Volume 600.2 Å³ per formula unit, formation energy −2935 kcal/mol

### HfCo3B2
Space group R-3m (No. 166), 54 atoms in the conventional cell
Cell: a = 8.341 Å, c = 9.065 Å
Hf ×3; neighbours 12 Co at 2.72–2.84 Å, 2 Hf at 2.99 Å, 6 B at 3.16 Å
Hf ×6; neighbours 6 B at 2.61 Å, 12 Co at 2.72–3.00 Å, 2 Hf at 2.99–3.09 Å
Co ×9; neighbours 4 B at 2.21 Å, 6 Co at 2.43–2.76 Å, 4 Hf at 2.82–2.84 Å
Co ×18; neighbours 4 B at 2.04 Å, 5 Co at 2.43–2.76 Å, 4 Hf at 2.72–3.00 Å
B ×18; neighbours 6 Co at 2.04–2.21 Å, 3 Hf at 2.61–3.16 Å
Volume 60.7 Å³ per formula unit, formation energy −78 kcal/mol